Crystal structures (calculated, from a machine-learned potential, ±0.03 eV/atom)

Ba2FeVO6
Space group Cc (No. 9), 80 atoms in the conventional cell
Cell: a = 5.718 Å, b = 9.877 Å, c = 18.657 Å, β = 90.68 °
Ba ×4 at 0.9911 0.9993 0.4980
Ba ×4 at 0.4932 0.8303 0.7551
Ba ×4 at 0.4877 0.8333 0.3631
Ba ×4 at 0.4867 0.1627 0.6378
V ×4 at 0.4719 0.8406 0.9362
V ×4 at 0.4828 0.1709 0.0728
Fe ×4 at 0.9767 0.9951 0.3210
Fe ×4 at 0.9846 0.9920 0.6859
O ×4 at 0.3309 0.7783 0.4979
O ×4 at 0.3036 0.2508 0.4973
O ×4 at 0.5249 0.0276 0.4970
O ×4 at 0.7541 0.9244 0.2483
O ×4 at 0.2198 0.9274 0.2488
O ×4 at 0.4911 0.6593 0.2489
O ×4 at 0.7417 0.9068 0.8793
O ×4 at 0.2559 0.9111 0.8813
O ×4 at 0.5052 0.6701 0.8794
O ×4 at 0.2612 0.0872 0.1183
O ×4 at 0.7389 0.0859 0.1149
O ×4 at 0.4987 0.3238 0.1187
Volume 131.7 Å³ per formula unit, formation energy -2.667 eV/atom

Ba2FeVO6
Space group Cm (No. 8), 20 atoms in the conventional cell
Cell: a = 9.685 Å, b = 5.651 Å, c = 5.678 Å, β = 125.71 °
Ba ×2 at 0.7483 0.0000 0.2424
Ba ×2 at 0.7468 0.5000 0.7386
V ×2 at 0.9935 0.0000 0.9726
Fe ×2 at 0.4892 0.0000 0.4568
O ×4 at 0.0022 0.7657 0.7751
O ×2 at 0.7440 0.5000 0.2547
O ×4 at 0.5020 0.7462 0.2550
O ×2 at 0.2647 0.5000 0.7750
Volume 126.2 Å³ per formula unit, formation energy -2.674 eV/atom

Ba2FeV2O9
Space group P2_1/m (No. 11), 28 atoms in the conventional cell
Cell: a = 8.305 Å, b = 5.800 Å, c = 9.252 Å, β = 114.14 °
Ba ×2 at 0.2972 0.2500 0.4053
Ba ×2 at 0.7102 0.2500 0.2302
V ×2 at 0.9814 0.2500 0.6792
V ×2 at 0.5736 0.2500 0.8088
Fe ×2 at 0.0000 0.5000 0.0000
O ×2 at 0.4680 0.2500 0.9280
O ×4 at 0.9837 0.0009 0.2048
O ×2 at 0.7711 0.2500 0.5471
O ×2 at 0.1150 0.2500 0.5851
O ×4 at 0.5067 0.4828 0.6890
O ×2 at 0.8115 0.2500 0.9267
O ×2 at 0.1457 0.2500 0.0639
Volume 203.3 Å³ per formula unit, formation energy -2.598 eV/atom

Ba2FeVO6
Space group Cm (No. 8), 20 atoms in the conventional cell
Cell: a = 7.423 Å, b = 11.330 Å, c = 4.957 Å, β = 131.62 °
Ba ×4 at 0.7939 0.2537 0.3037
V ×2 at 0.7248 0.5000 0.8009
Fe ×2 at 0.3427 0.5000 0.9011
O ×4 at 0.7438 0.1497 0.7417
O ×4 at 0.8705 0.3758 0.8613
O ×2 at 0.6837 0.5000 0.1100
O ×2 at 0.4332 0.5000 0.3756
Volume 155.8 Å³ per formula unit, formation energy -2.592 eV/atom